## Relaxed crystal structures (computed, ±0.05 eV/atom)

S
Space group Pnnm (No. 58), 24 atoms in the conventional cell
Cell: a = 4.640 Å, b = 9.028 Å, c = 14.327 Å
S ×8 at 0.0149 0.3200 0.3849; neighbours 2 S at 2.06 Å
S ×4 at 0.5000 0.5000 0.7723; neighbours 2 S at 2.06 Å
S ×4 at 0.2384 0.7231 0.5000; neighbours 2 S at 2.06 Å
S ×8 at 0.7535 0.8709 0.3605; neighbours 2 S at 2.06 Å
Volume 25.0 Å³ per formula unit, formation energy 0.006 eV/atom

MgLaIn2
Space group P4/mmm (No. 123), 4 atoms in the conventional cell
Cell: a = 4.741 Å, c = 4.636 Å
La ×1 at 0.5000 0.5000 0.0000; neighbours 8 In at 3.32 Å, 4 Mg at 3.35 Å, 6 La at 4.64–4.74 Å
Mg ×1 at 0.0000 0.0000 0.0000; neighbours 8 In at 3.32 Å, 4 La at 3.35 Å
In ×2 at 0.0000 0.5000 0.5000; neighbours 4 La at 3.32 Å, 4 Mg at 3.32 Å, 4 In at 3.35 Å
Volume 104.2 Å³ per formula unit, formation energy −0.503 eV/atom
Same arrangement of atoms: LiYIn2, TiZnAl2, ZrZnAl2, CePd2Pt

Ca3Ge3Sb2O12
Space group Ia-3d (No. 230), 160 atoms in the conventional cell
Cell: a = 12.813 Å
Ca ×24 at 0.6250 0.0000 0.2500; neighbours 8 O at 2.47–2.54 Å
Ge ×24 at 0.2500 0.6250 0.5000; neighbours 4 O at 1.77 Å
Sb ×16 at 0.2500 0.2500 0.2500; neighbours 6 O at 2.26 Å
O ×96 at 0.5875 0.1911 0.2139; neighbours 1 Ge at 1.77 Å, 1 Sb at 2.26 Å, 2 Ca at 2.47–2.54 Å
Volume 263.0 Å³ per formula unit, formation energy −2.277 eV/atom
Same arrangement of atoms: Ca3Tm2Ge3O12, Pr3Lu2Ga3O12, Li3Gd3Te2O12, Mg3Ge3Sb2O12

CePtAl
Space group Pnma (No. 62), 12 atoms in the conventional cell
Cell: a = 7.118 Å, b = 4.428 Å, c = 7.831 Å
Ce ×4 at 0.4739 0.7500 0.3160; neighbours 6 Pt at 2.92–3.75 Å, 6 Al at 3.13–3.35 Å, 6 Ce at 3.65–4.43 Å
Al ×4 at 0.6467 0.2500 0.0680; neighbours 4 Pt at 2.62–2.71 Å, 6 Ce at 3.13–3.35 Å
Pt ×4 at 0.7808 0.2500 0.3916; neighbours 4 Al at 2.62–2.71 Å, 6 Ce at 2.92–3.75 Å
Volume 61.7 Å³ per formula unit, formation energy −1.080 eV/atom

---

## Relaxed crystal structures (±0.03 eV per atom)

LiCrPO4
Space group Pna2_1 (No. 33), 28 atoms in the conventional cell
Cell: a = 7.815 Å, b = 9.036 Å, c = 4.864 Å
Li ×4; neighbours 3 O at 1.97–2.06 Å
Cr ×4; neighbours 5 O at 1.98–2.33 Å
P ×4; neighbours 4 O at 1.50–1.57 Å
O ×4; neighbours 1 P at 1.56 Å, 2 Cr at 1.98–2.02 Å
O ×4; neighbours 1 P at 1.57 Å, 2 Li at 1.97–2.06 Å, 1 Cr at 2.12 Å
O ×4; neighbours 1 P at 1.50 Å, 1 Cr at 2.33 Å
O ×4; neighbours 1 P at 1.53 Å, 1 Li at 1.97 Å, 1 Cr at 1.99 Å
Volume 85.9 Å³ per formula unit, formation energy -16.71 eV per formula unit

Zn2Ga2S5
Space group P6_3mc (No. 186), 18 atoms in the conventional cell
Cell: a = 3.705 Å, c = 29.547 Å
Zn ×2; neighbours 4 S at 2.27–2.47 Å
Zn ×2; neighbours 4 S at 2.23–2.35 Å
Ga ×2; neighbours 6 S at 2.44–2.54 Å
Ga ×2; neighbours 4 S at 2.29 Å
S ×2; neighbours 3 Zn at 2.27 Å
S ×2; neighbours 3 Ga at 2.44 Å, 1 Zn at 2.47 Å
S ×2; neighbours 1 Zn at 2.23 Å, 3 Ga at 2.54 Å
S ×2; neighbours 1 Ga at 2.29 Å, 3 Zn at 2.35 Å
S ×2; neighbours 3 Ga at 2.30 Å
Volume 175.6 Å³ per formula unit, formation energy -7.41 eV per formula unit

NiNb2S4
Space group R-3m (No. 166), 21 atoms in the conventional cell
Cell: a = 3.320 Å, c = 36.760 Å
Nb ×6; neighbours 6 S at 2.45–2.55 Å
Ni ×3; neighbours 6 S at 2.42 Å
S ×6; neighbours 3 Ni at 2.42 Å, 3 Nb at 2.55 Å
S ×6; neighbours 3 Nb at 2.45 Å
Volume 116.9 Å³ per formula unit, formation energy -5.91 eV per formula unit